## Crystal structures (calculated, machine-learned potential, ±0.07 eV per atom)

### CrReO4
Space group Cmmm (No. 65), 24 atoms in the conventional cell
Cell: a = 6.441 Å, b = 6.709 Å, c = 5.672 Å
Cr ×2 at 0.0000 0.0000 0.0000; neighbours 6 O at 1.95–2.07 Å
Cr ×2 at 0.0000 0.0000 0.5000; neighbours 6 O at 1.89–1.92 Å
Re ×4 at 0.5000 0.0000 0.7277; neighbours 6 O at 1.91–2.01 Å, 1 Re at 2.58 Å
O ×4 at 0.0000 0.3091 0.0000; neighbours 2 Re at 2.01 Å, 1 Cr at 2.07 Å
O ×4 at 0.0000 0.2812 0.5000; neighbours 1 Cr at 1.89 Å, 2 Re at 1.96 Å
O ×8 at 0.7955 0.0000 0.7466; neighbours 1 Re at 1.91 Å, 2 Cr at 1.92–1.95 Å
Volume 61.3 Å³ per formula unit, formation energy -11.34 eV per formula unit

### ZnSe2
Space group Pa-3 (No. 205), 12 atoms in the conventional cell
Cell: a = 6.258 Å
Zn ×4 at 0.5000 0.5000 0.0000; neighbours 6 Se at 2.63 Å
Se ×8 at 0.1087 0.8913 0.3913; neighbours 1 Se at 2.36 Å, 3 Zn at 2.63 Å
Volume 61.3 Å³ per formula unit, formation energy -1.59 eV per formula unit

### CsNbB2O6
Space group Pmn2_1 (No. 31), 20 atoms in the conventional cell
Cell: a = 7.522 Å, b = 3.989 Å, c = 9.656 Å
Cs ×2 at 0.5000 0.4599 0.2737; neighbours 17 O at 3.08–3.96 Å
Nb ×2 at 0.5000 0.1387 0.6671; neighbours 6 O at 1.78–2.21 Å
B ×4 at 0.6639 0.9861 0.9548; neighbours 3 O at 1.35–1.39 Å
O ×4 at 0.8098 0.9132 0.0315; neighbours 1 B at 1.36 Å, 1 Nb at 1.95 Å, 4 Cs at 3.23–3.96 Å
O ×4 at 0.8217 0.9233 0.3206; neighbours 1 B at 1.35 Å, 1 Nb at 2.01 Å, 2 Cs at 3.08–3.26 Å
O ×2 at 0.0000 0.4161 0.1676; neighbours 2 Nb at 1.78–2.21 Å, 3 Cs at 3.84–3.90 Å
O ×2 at 0.0000 0.0422 0.5214; neighbours 2 B at 1.39 Å, 2 Cs at 3.14 Å
Volume 144.9 Å³ per formula unit, formation energy -27.64 eV per formula unit

### PuPd
Space group Pnma (No. 62), 8 atoms in the conventional cell
Cell: a = 7.250 Å, b = 4.356 Å, c = 5.697 Å
Pu ×4 at 0.1794 0.2500 0.8631; neighbours 7 Pd at 2.95–3.10 Å, 10 Pu at 3.73–4.36 Å
Pd ×4 at 0.0434 0.2500 0.3519; neighbours 2 Pd at 2.83 Å, 7 Pu at 2.95–3.10 Å
Volume 45.0 Å³ per formula unit, formation energy -1.27 eV per formula unit

### La17Al4Si9N33
Space group F-43m (No. 216), 252 atoms in the conventional cell
Cell: a = 15.347 Å
La ×4 at 0.5000 0.0000 0.0000; neighbours 12 N at 3.01 Å
La ×24 at 0.2500 0.2500 0.0430; neighbours 6 N at 2.48–2.60 Å
La ×24 at 0.5000 0.2428 0.0000; neighbours 8 N at 2.66–2.80 Å
La ×16 at 0.1624 0.3376 0.8376; neighbours 6 N at 2.45–2.67 Å
Al ×16 at 0.0707 0.4293 0.4293; neighbours 4 N at 1.87 Å
Si ×16 at 0.3832 0.1168 0.1168; neighbours 4 N at 1.73–1.81 Å
Si ×16 at 0.3849 0.3849 0.8849; neighbours 4 N at 1.72–1.77 Å
Si ×4 at 0.2500 0.2500 0.2500; neighbours 4 N at 1.73 Å
N ×16 at 0.3152 0.1848 0.1848; neighbours 2 Si at 1.73–1.81 Å, 3 La at 2.60 Å
N ×4 at 0.0000 0.5000 0.5000; neighbours 4 Al at 1.88 Å
N ×48 at 0.3615 0.1385 0.0085; neighbours 1 Si at 1.73 Å, 5 La at 2.48–3.01 Å
N ×48 at 0.1385 0.1385 0.9952; neighbours 1 Si at 1.77 Å, 1 Al at 1.87 Å, 3 La at 2.53–2.80 Å
N ×16 at 0.3203 0.3203 0.8203; neighbours 1 Si at 1.72 Å, 3 La at 2.45 Å
Volume 903.7 Å³ per formula unit, formation energy -93.99 eV per formula unit

### MnCoSi
Space group P-3m1 (No. 164), 6 atoms in the conventional cell
Cell: a = 3.949 Å, c = 5.275 Å
Mn ×2 at 0.3333 0.6667 0.3360; neighbours 6 Si at 2.44–2.89 Å, 5 Co at 2.49–2.73 Å, 3 Mn at 2.86 Å
Co ×2 at 0.6667 0.3333 0.1460; neighbours 6 Si at 2.41–2.95 Å, 5 Mn at 2.49–2.73 Å, 3 Co at 2.75 Å
Si ×1 at 0.0000 0.0000 0.0000; neighbours 6 Co at 2.41 Å, 2 Si at 2.64 Å, 6 Mn at 2.89 Å
Si ×1 at 0.0000 0.0000 0.5000; neighbours 6 Mn at 2.44 Å, 2 Si at 2.64 Å, 6 Co at 2.95 Å
Volume 35.6 Å³ per formula unit, formation energy -0.69 eV per formula unit

### La3CrS6
Space group Pnnm (No. 58), 40 atoms in the conventional cell
Cell: a = 13.796 Å, b = 16.218 Å, c = 3.948 Å
La ×4 at 0.5563 0.2847 0.0000; neighbours 8 S at 2.92–3.10 Å
La ×4 at 0.7628 0.0942 0.0000; neighbours 9 S at 2.90–3.44 Å
La ×4 at 0.3241 0.1488 0.0000; neighbours 7 S at 2.84–2.94 Å
Cr ×2 at 0.0000 0.5000 0.0000; neighbours 6 S at 2.42–2.53 Å
Cr ×2 at 0.0000 0.0000 0.0000; neighbours 6 S at 2.35–2.52 Å
S ×4 at 0.1278 0.0962 0.0000; neighbours 1 Cr at 2.35 Å, 4 La at 2.84–3.44 Å
S ×4 at 0.1906 0.2898 0.0000; neighbours 5 La at 2.90–2.96 Å
S ×4 at 0.1737 0.5197 0.0000; neighbours 1 Cr at 2.42 Å, 4 La at 2.88–2.97 Å
S ×4 at 0.5260 0.0951 0.0000; neighbours 2 Cr at 2.53 Å, 3 La at 2.92–3.27 Å
S ×4 at 0.0968 0.7573 0.0000; neighbours 5 La at 2.86–3.09 Å
S ×4 at 0.4237 0.4286 0.0000; neighbours 2 Cr at 2.52 Å, 3 La at 2.97–2.99 Å
Volume 220.9 Å³ per formula unit, formation energy -20.91 eV per formula unit

### LiVCAsO7
Space group P1 (No. 1), 22 atoms in the conventional cell
Cell: a = 5.073 Å, b = 6.234 Å, c = 8.716 Å, α = 96.14 °, β = 93.98 °, γ = 93.07 °
Li ×1 at 0.2164 0.5232 0.8169; neighbours 4 O at 1.87–2.10 Å
Li ×1 at 0.6780 0.0201 0.1976; neighbours 5 O at 1.89–2.27 Å
V ×1 at 0.8179 0.7848 0.6779; neighbours 6 O at 1.78–2.04 Å, 1 C at 2.38 Å
V ×1 at 0.2005 0.2442 0.3226; neighbours 6 O at 1.80–2.00 Å, 1 C at 2.35 Å
As ×1 at 0.7349 0.2551 0.5657; neighbours 4 O at 1.66–1.72 Å
As ×1 at 0.3025 0.7595 0.4380; neighbours 4 O at 1.66–1.70 Å
C ×1 at 0.7301 0.7368 0.9370; neighbours 3 O at 1.22–1.33 Å, 1 V at 2.38 Å
C ×1 at 0.2381 0.2406 0.0547; neighbours 3 O at 1.21–1.33 Å, 1 V at 2.35 Å
O ×1 at 0.2486 0.2774 0.9216; neighbours 1 C at 1.21 Å, 1 Li at 1.87 Å
O ×1 at 0.6763 0.7532 0.0713; neighbours 1 C at 1.22 Å, 1 Li at 1.89 Å
O ×1 at 0.9688 0.7693 0.8872; neighbours 1 C at 1.33 Å, 1 V at 1.94 Å, 1 Li at 2.10 Å
O ×1 at 0.0192 0.1914 0.1222; neighbours 1 C at 1.33 Å, 1 V at 1.90 Å, 1 Li at 2.16 Å
O ×1 at 0.5558 0.6924 0.8155; neighbours 1 C at 1.33 Å, 1 V at 1.96 Å, 1 Li at 1.97 Å
O ×1 at 0.4428 0.2540 0.1601; neighbours 1 C at 1.33 Å, 1 V at 1.94 Å, 1 Li at 1.97 Å
O ×1 at 0.7473 0.0623 0.6923; neighbours 1 As at 1.72 Å, 1 V at 1.78 Å
O ×1 at 0.1508 0.5286 0.3422; neighbours 1 As at 1.70 Å, 1 V at 1.80 Å
O ×1 at 0.9121 0.4694 0.6548; neighbours 1 As at 1.66 Å, 1 Li at 2.01 Å, 1 V at 2.04 Å
O ×1 at 0.3018 0.9442 0.3124; neighbours 1 As at 1.67 Å, 1 V at 1.96 Å, 1 Li at 2.27 Å
O ×1 at 0.1542 0.8343 0.5978; neighbours 1 As at 1.66 Å, 1 V at 1.91 Å
O ×1 at 0.8689 0.1537 0.4039; neighbours 1 As at 1.68 Å, 1 V at 1.95 Å, 1 Li at 2.05 Å
O ×1 at 0.4155 0.2899 0.5261; neighbours 1 As at 1.66 Å, 1 V at 2.00 Å
O ×1 at 0.6194 0.7115 0.4822; neighbours 1 As at 1.68 Å, 1 V at 1.92 Å
Volume 136.4 Å³ per formula unit, formation energy -20.24 eV per formula unit